# Crystal structure (calculated, from a machine-learned potential, ±0.03 eV per atom)

### BaCuPClO4
Space group P2_12_12_1 (No. 19), 32 atoms in the conventional cell
Cell: a = 7.240 Å, b = 7.823 Å, c = 8.641 Å
Ba ×4 at 0.3729 0.5153 0.7931; neighbours 7 O at 2.65–3.13 Å, 3 Cl at 3.11–3.23 Å
Cu ×4 at 0.8656 0.5101 0.6801; neighbours 4 O at 1.95–2.06 Å, 1 Cl at 2.68 Å
P ×4 at 0.3736 0.1862 0.0796; neighbours 4 O at 1.53–1.55 Å
Cl ×4 at 0.3342 0.2354 0.5354; neighbours 1 Cu at 2.68 Å, 3 Ba at 3.11–3.23 Å
O ×4 at 0.1618 0.8613 0.4102; neighbours 1 P at 1.53 Å, 1 Cu at 1.95 Å, 2 Ba at 2.90–3.13 Å
O ×4 at 0.9724 0.9186 0.6559; neighbours 1 P at 1.53 Å, 1 Cu at 1.97 Å, 1 Ba at 2.65 Å
O ×4 at 0.7055 0.3498 0.8144; neighbours 1 P at 1.55 Å, 1 Cu at 2.06 Å, 2 Ba at 2.74–2.83 Å
O ×4 at 0.9201 0.1214 0.9162; neighbours 1 P at 1.54 Å, 1 Cu at 1.96 Å, 2 Ba at 2.75–2.91 Å
Volume 122.3 Å³ per formula unit, formation energy -19.73 eV per formula unit